Relaxed crystal structures (calculated, from a machine-learned potential, ±0.05 eV per atom)

Mo2AsP3
Space group Cm (No. 8), 12 atoms in the conventional cell
Cell: a = 11.300 Å, b = 3.157 Å, c = 5.060 Å, β = 90.78 °
Mo ×2 at 0.9087 0.0000 0.4985; neighbours 6 P at 2.47–2.51 Å, 1 As at 2.55 Å, 4 Mo at 3.16–3.27 Å
Mo ×2 at 0.5905 0.5000 0.0072; neighbours 5 P at 2.45–2.54 Å, 2 As at 2.57 Å, 4 Mo at 3.16–3.27 Å
As ×2 at 0.7037 0.0000 0.7007; neighbours 1 P at 2.25 Å, 3 Mo at 2.55–2.57 Å
P ×2 at 0.8001 0.5000 0.1964; neighbours 1 P at 2.19 Å, 3 Mo at 2.51–2.54 Å
P ×2 at 0.5663 0.0000 0.3741; neighbours 1 As at 2.25 Å, 4 Mo at 2.45 Å
P ×2 at 0.9307 0.5000 0.8812; neighbours 1 P at 2.19 Å, 4 Mo at 2.48–2.51 Å
Volume 90.3 Å³ per formula unit, formation energy -3.00 eV per formula unit

---

Li9Co5Mn2O16
Space group P1 (No. 1), 32 atoms in the conventional cell
Cell: a = 5.611 Å, b = 6.329 Å, c = 7.510 Å, α = 86.44 °, β = 79.37 °, γ = 77.29 °
Li ×1 at 0.9506 0.8523 0.3885; neighbours 6 O at 1.97–2.22 Å
Li ×1 at 0.6864 0.3877 0.8627; neighbours 6 O at 1.93–2.19 Å
Li ×1 at 0.5545 0.1390 0.6260; neighbours 6 O at 2.01–2.18 Å
Li ×1 at 0.3067 0.6198 0.1367; neighbours 6 O at 2.01–2.19 Å
Li ×1 at 0.1917 0.3860 0.8523; neighbours 6 O at 1.97–2.24 Å
Li ×1 at 0.8138 0.6203 0.1295; neighbours 6 O at 1.97–2.13 Å
Li ×1 at 0.4273 0.8612 0.3876; neighbours 6 O at 1.98–2.25 Å
Li ×1 at 0.0674 0.1338 0.6166; neighbours 6 O at 2.00–2.17 Å
Li ×1 at 0.2429 0.5049 0.5048; neighbours 6 O at 1.97–2.09 Å
Mn ×1 at 0.0028 0.9988 0.9973; neighbours 6 O at 1.89–1.91 Å
Mn ×1 at 0.6170 0.2551 0.2567; neighbours 6 O at 1.82–1.99 Å
Co ×1 at 0.7506 0.4992 0.5009; neighbours 6 O at 1.90–1.95 Å
Co ×1 at 0.5014 0.9994 0.0001; neighbours 6 O at 1.88–1.93 Å
Co ×1 at 0.3759 0.7494 0.7472; neighbours 6 O at 1.89–1.96 Å
Co ×1 at 0.1254 0.2503 0.2517; neighbours 6 O at 1.87–1.96 Å
Co ×1 at 0.8768 0.7493 0.7474; neighbours 6 O at 1.89–1.96 Å
O ×1 at 0.2179 0.9503 0.1714; neighbours 1 Mn at 1.90 Å, 2 Co at 1.92–1.96 Å, 3 Li at 2.06–2.16 Å
O ×1 at 0.9532 0.4556 0.6819; neighbours 2 Co at 1.89 Å, 4 Li at 1.93–2.06 Å
O ×1 at 0.8416 0.2014 0.4236; neighbours 1 Mn at 1.90 Å, 2 Co at 1.93 Å, 3 Li at 2.06–2.18 Å
O ×1 at 0.5920 0.7101 0.9245; neighbours 3 Co at 1.88–1.93 Å, 3 Li at 2.05–2.19 Å
O ×1 at 0.4761 0.4559 0.6821; neighbours 2 Co at 1.89–1.91 Å, 4 Li at 1.93–2.01 Å
O ×1 at 0.0932 0.7069 0.9252; neighbours 1 Mn at 1.89 Å, 2 Co at 1.93 Å, 3 Li at 2.06–2.14 Å
O ×1 at 0.7246 0.9522 0.1719; neighbours 2 Mn at 1.91–1.99 Å, 1 Co at 1.92 Å, 3 Li at 2.08–2.25 Å
O ×1 at 0.3541 0.1858 0.4170; neighbours 1 Mn at 1.84 Å, 1 Co at 1.91 Å, 4 Li at 2.02–2.09 Å
O ×1 at 0.6581 0.7929 0.5764; neighbours 3 Co at 1.90 Å, 3 Li at 2.04–2.18 Å
O ×1 at 0.4072 0.2951 0.0789; neighbours 1 Mn at 1.91 Å, 2 Co at 1.91–1.93 Å, 3 Li at 2.06–2.24 Å
O ×1 at 0.2815 0.0505 0.8279; neighbours 1 Mn at 1.90 Å, 2 Co at 1.91–1.96 Å, 3 Li at 2.08–2.14 Å
O ×1 at 0.0236 0.5418 0.3164; neighbours 2 Co at 1.87–1.92 Å, 4 Li at 1.97–2.01 Å
O ×1 at 0.9076 0.2917 0.0738; neighbours 2 Mn at 1.91–1.97 Å, 1 Co at 1.94 Å, 3 Li at 2.08–2.23 Å
O ×1 at 0.5451 0.5411 0.3129; neighbours 1 Mn at 1.82 Å, 1 Co at 1.95 Å, 4 Li at 1.98–2.07 Å
O ×1 at 0.1514 0.8134 0.5814; neighbours 2 Co at 1.90 Å, 4 Li at 1.97–2.00 Å
O ×1 at 0.7816 0.0487 0.8287; neighbours 1 Mn at 1.90 Å, 2 Co at 1.91–1.96 Å, 3 Li at 2.11–2.17 Å
Volume 255.6 Å³ per formula unit, formation energy -60.69 eV per formula unit

* * *

Relaxed crystal structures (±0.05 eV/atom)

### Li2ZnPb
Space group F-43m (No. 216), 16 atoms in the conventional cell
Cell: a = 6.558 Å
Li ×4 at 0.7500 0.2500 0.7500; neighbours 4 Li at 2.84 Å, 4 Pb at 2.84 Å
Li ×4 at 0.0000 0.5000 0.0000; neighbours 4 Zn at 2.84 Å, 4 Li at 2.84 Å, 6 Pb at 3.28 Å
Zn ×4 at 0.2500 0.2500 0.7500; neighbours 4 Pb at 2.84 Å, 4 Li at 2.84 Å
Pb ×4 at 0.5000 0.0000 0.5000; neighbours 10 Li at 2.84–3.28 Å, 4 Zn at 2.84 Å
Volume 70.5 Å³ per formula unit, formation energy -0.267 eV/atom

---

### MgV4O5F7
Space group P1 (No. 1), 17 atoms in the conventional cell
Cell: a = 4.972 Å, b = 5.281 Å, c = 7.549 Å, α = 93.90 °, β = 90.02 °, γ = 91.37 °
Mg ×1 at 0.5076 0.0953 0.2075; neighbours 3 O at 1.96–2.18 Å, 3 F at 1.96–2.09 Å
V ×1 at 0.5364 0.4969 0.5000; neighbours 3 O at 1.63–2.01 Å, 3 F at 1.99–2.01 Å
V ×1 at 0.5172 0.5180 0.9697; neighbours 3 O at 1.62–2.07 Å, 3 F at 1.92–2.23 Å
V ×1 at 0.9873 0.0043 0.5036; neighbours 2 O at 1.86–1.94 Å, 4 F at 1.91–2.05 Å
V ×1 at 0.0056 0.9968 0.9885; neighbours 2 O at 1.71–1.88 Å, 4 F at 1.87–2.09 Å
O ×1 at 0.2837 0.1897 0.9738; neighbours 2 V at 1.71–2.07 Å, 1 Mg at 2.18 Å
O ×1 at 0.6026 0.4939 0.7624; neighbours 2 V at 1.62–2.01 Å
O ×1 at 0.6862 0.1780 0.4357; neighbours 2 V at 1.86–1.89 Å, 1 Mg at 1.96 Å
O ×1 at 0.6941 0.8237 0.0625; neighbours 2 V at 1.88–1.91 Å, 1 Mg at 1.99 Å
O ×1 at 0.7935 0.6836 0.4614; neighbours 2 V at 1.63–1.94 Å
F ×1 at 0.1369 0.9806 0.2502; neighbours 1 Mg at 1.96 Å, 2 V at 2.05–2.09 Å
F ×1 at 0.1991 0.3076 0.5554; neighbours 2 V at 1.91–1.99 Å
F ×1 at 0.1813 0.6832 0.9410; neighbours 2 V at 1.90–1.92 Å
F ×1 at 0.2974 0.7938 0.5556; neighbours 2 V at 1.98–2.01 Å
F ×1 at 0.4013 0.4686 0.2503; neighbours 2 V at 2.00–2.23 Å, 1 Mg at 2.06 Å
F ×1 at 0.7911 0.3010 0.0679; neighbours 2 V at 1.98–2.01 Å, 1 Mg at 2.09 Å
F ×1 at 0.8787 0.0100 0.7557; neighbours 2 V at 1.87–1.98 Å
Volume 197.7 Å³ per formula unit, formation energy -2.876 eV/atom